## Reactions of solids, 0 K (calculated)

3 K2Se + 2 LaI3 = 6 KI + La2Se3   -149 ± 12 kcal/mol
2 K3N + 3 BeTe = 3 K2Te + Be3N2   -401 ± 11 kcal/mol

3 K2O + Sc2Te3 -> 3 K2Te + Sc2O3
Formation energies (kcal/mol): K2O -83.6738; Sc2Te3 -165.0282; K2Te -82.0211; Sc2O3 -459.4906.
ΔE = 3×(-82.0211) + 1×(-459.4906) − 3×(-83.6738) − 1×(-165.0282) ≈ -290 ± 10 kcal/mol

3 SrF2 + Nd2Te3 -> 3 SrTe + 2 NdF3
Formation energies (kcal/mol): SrF2 -294; Nd2Te3 -199; SrTe -93; NdF3 -406.
ΔE = 3×(-93) + 2×(-406) − 3×(-294) − 1×(-199) = -10 ± 10 kcal/mol

Sc2S3 + 2 NdF3 -> 2 ScF3 + Nd2S3
Formation energies (kcal/mol): Sc2S3 -255; NdF3 -406; ScF3 -395; Nd2S3 -279.
ΔE = 2×(-395) + 1×(-279) − 1×(-255) − 2×(-406) = -2 ± 7 kcal/mol

2 BeSe + ZrBr4 → 2 BeBr2 + ZrSe2
Formation energies (kcal/mol): BeSe −48.6; ZrBr4 −166.6; BeBr2 −84.7; ZrSe2 −105.2.
ΔE = 2×(−84.7) + 1×(−105.2) − 2×(−48.6) − 1×(−166.6) ≈ −11 ± 6 kcal/mol

3 LiCl + Na3N → Li3N + 3 NaCl
Formation energies (kcal/mol): LiCl −98.0; Na3N 18.9; Li3N −40.1; NaCl −98.7.
ΔE = 1×(−40.1) + 3×(−98.7) − 3×(−98.0) − 1×(18.9) ≈ −61 ± 8 kcal/mol

2 AgBr + SrS -> Ag2S + SrBr2
Formation energies (kcal/mol): AgBr -22.4; SrS -114.6; Ag2S -7.1; SrBr2 -169.7.
ΔE = 1×(-7.1) + 1×(-169.7) − 2×(-22.4) − 1×(-114.6) ≈ -17 ± 3 kcal/mol

2 KCl + Cs2Te -> K2Te + 2 CsCl
Formation energies (kcal/mol): KCl -104; Cs2Te -85; K2Te -82; CsCl -106.
ΔE = 1×(-82) + 2×(-106) − 2×(-104) − 1×(-85) = -1 ± 5 kcal/mol

2 Na3N + Gd2O3 -> 3 Na2O + 2 GdN
Formation energies (kcal/mol): Na3N 18.9; Gd2O3 -439.6; Na2O -98.9; GdN -80.6.
ΔE = 3×(-98.9) + 2×(-80.6) − 2×(18.9) − 1×(-439.6) ≈ -56 ± 10 kcal/mol